## Ternary oxides from CrO3 and oxides of the alkaline earth metals (calculated, from a machine-learned potential, ±4 kcal/mol)

| element | reaction | energy per formula unit of product (kcal/mol) |
| --- | --- | --- |
| Mg | MgO + 2 CrO3 → MgCr2O7 | -15 |
| Ca | CaO + 2 CrO3 → CaCr2O7 | -32 |
| Sr | SrO + 2 CrO3 → SrCr2O7 | -62 |
| Ba | BaO + 2 CrO3 → BaCr2O7 | -76 |

## Ternary oxides from SeO2 and oxides of the alkaline earth metals (±6 kcal/mol)

Mg: reaction MgO + 2 SeO2 ⟶ MgSe2O5; energy per formula unit of product -28 kcal/mol. Ca: reaction CaO + 2 SeO2 ⟶ CaSe2O5; energy per formula unit of product -47 kcal/mol. Sr: reaction SrO + 2 SeO2 ⟶ SrSe2O5; energy per formula unit of product -60 kcal/mol. Ba: reaction BaO + 2 SeO2 ⟶ BaSe2O5; energy per formula unit of product -71 kcal/mol.